Bond lengths by coordination number (calculated, from a machine-learned potential)

bond,neighbours,"average length, median (Å)","average length, middle 80% (Å)",crystals,example
Zn–F,4,1.93,1.91–1.96,13,CaZnF4
Zn–F,5,2.01,1.97–2.06,25,ZnWF5
Zn–F,6,2.02,2.00–2.07,113,ZnCuF4

bond: Zn–O, Zn–O, Zn–O, Zn–O, Zn–O, Zn–O, Zn–O
neighbours: 1, 2, 3, 4, 5, 6, 8
average length, median (Å): 2.05, 2.02, 1.92, 1.98, 2.06, 2.10, 2.28
average length, middle 80% (Å): 1.91–2.29, 1.79–2.13, 1.89–2.03, 1.94–2.05, 2.02–2.11, 2.05–2.14, 2.25–2.31
crystals: 7, 23, 120, 1337, 673, 1196, 9
example: ZnTiO2, ZnCuC4O12, ZnH8C4N2O6, Tl2Ba2Zn3Mn4O12, Na3CaZnPS2O12, ZnYbO3, Zn3Cu2Ge3O12

Cd–S: neighbours 4; average length, median 2.52 Å; average length, middle 80% 2.49–2.60 Å; crystals 102; example Cd4GeS6. Cd–S: neighbours 6; average length, median 2.68 Å; average length, middle 80% 2.65–2.73 Å; crystals 41; example CdRe2H26C6N12S6O9.

bond      neighbours  average length, median (Å)  average length, middle 80% (Å)  crystals  example
Cu(II)–O  2           1.76                        1.72–1.82                       4         Cs2CuO2
Cu(II)–O  3           1.85                        1.84–1.91                       15        Na4CuO3
Cu(II)–O  4           1.95                        1.92–1.98                       242       NaCuPO4
Cu(II)–O  5           2.05                        2.02–2.09                       47        Cu4P2O9
Cu(II)–O  6           2.09                        2.07–2.13                       27        CuAl2O4